Relaxed crystal structures (computed, machine-learned potential, ±0.05 eV/atom)

MgSb
Space group P4/mmm (No. 123), 2 atoms in the conventional cell
Cell: a = 3.877 Å, c = 3.159 Å
Mg ×1 at 0.5000 0.5000 0.5000; neighbours 2 Mg at 3.16 Å, 8 Sb at 3.16 Å
Sb ×1 at 0.0000 0.0000 0.0000; neighbours 2 Sb at 3.16 Å, 8 Mg at 3.16 Å
Volume 47.5 Å³ per formula unit, formation energy -0.181 eV/atom

MgSb2
Space group Imm2 (No. 44), 12 atoms in the conventional cell
Cell: a = 5.317 Å, b = 5.921 Å, c = 9.699 Å
Mg ×2 at 0.5000 0.0000 0.1359; neighbours 7 Sb at 2.96–3.21 Å, 1 Mg at 3.28 Å
Mg ×2 at 0.5000 0.0000 0.4739; neighbours 7 Sb at 2.96–3.21 Å, 1 Mg at 3.28 Å
Sb ×2 at 0.5000 0.5000 0.4762; neighbours 4 Mg at 2.96–3.08 Å, 4 Sb at 3.13–3.30 Å
Sb ×2 at 0.0000 0.5000 0.3050; neighbours 6 Sb at 2.96–3.13 Å, 2 Mg at 3.21 Å
Sb ×2 at 0.5000 0.5000 0.1363; neighbours 4 Mg at 2.96–3.09 Å, 4 Sb at 3.12–3.30 Å
Sb ×2 at 0.0000 0.0000 0.3059; neighbours 4 Sb at 2.96–3.21 Å, 4 Mg at 3.12 Å
Volume 76.3 Å³ per formula unit, formation energy -0.150 eV/atom

MgSb
Space group Fm-3m (No. 225), 8 atoms in the conventional cell
Cell: a = 5.868 Å
Mg ×4 at 0.0000 0.0000 0.5000; neighbours 6 Sb at 2.93 Å
Sb ×4 at 0.0000 0.0000 0.0000; neighbours 6 Mg at 2.93 Å
Volume 50.5 Å³ per formula unit, formation energy -0.208 eV/atom
Same arrangement of atoms: NaI, GdS, ErS, KH